# Crystal structures (computed, ±0.05 eV per atom)

Mg2Bi
Space group Cmcm (No. 63), 12 atoms in the conventional cell
Cell: a = 3.370 Å, b = 18.640 Å, c = 5.118 Å
Mg ×4 at 0.5000 0.8992 0.2500; neighbours 2 Bi at 2.98 Å, 8 Mg at 3.20–3.37 Å
Mg ×4 at 0.5000 0.5454 0.2500; neighbours 2 Bi at 3.06 Å, 10 Mg at 3.07–3.37 Å
Bi ×4 at 0.0000 0.6823 0.2500; neighbours 4 Mg at 2.98–3.06 Å, 2 Bi at 3.37 Å
Volume 80.4 Å³ per formula unit, formation energy -0.21 eV per formula unit

HgMnO3
Space group R3 (No. 146), 15 atoms in the conventional cell
Cell: a = 5.211 Å, c = 6.834 Å
Mn ×3 at 0.0000 0.0000 0.4887; neighbours 6 O at 1.83–1.98 Å
Hg ×3 at 0.0000 0.0000 0.9780; neighbours 6 O at 2.37–2.54 Å
O ×9 at 0.2155 0.3378 0.3443; neighbours 2 Mn at 1.83–1.98 Å, 2 Hg at 2.37–2.54 Å
Volume 53.6 Å³ per formula unit, formation energy -5.30 eV per formula unit

ScCuSn
Space group P6_3mc (No. 186), 6 atoms in the conventional cell
Cell: a = 4.361 Å, c = 6.812 Å
Sc ×2 at 0.0000 0.0000 0.5001; neighbours 6 Cu at 2.78–3.36 Å, 6 Sn at 2.96–3.12 Å, 2 Sc at 3.41 Å
Cu ×2 at 0.6667 0.3333 0.3268; neighbours 4 Sn at 2.60–2.74 Å, 6 Sc at 2.78–3.36 Å
Sn ×2 at 0.6667 0.3333 0.7288; neighbours 4 Cu at 2.60–2.74 Å, 6 Sc at 2.96–3.12 Å
Volume 56.1 Å³ per formula unit, formation energy -1.86 eV per formula unit

Na4NiFeP3O12
Space group R3c (No. 161), 126 atoms in the conventional cell
Cell: a = 8.851 Å, c = 21.017 Å
Na ×6 at 0.6667 0.3333 0.8356; neighbours 6 O at 2.35–2.37 Å
Na ×18 at 0.9657 0.3045 0.9189; neighbours 8 O at 2.40–3.03 Å
Fe ×6 at 0.6667 0.3333 0.6855; neighbours 6 O at 1.96–2.07 Å
Ni ×6 at 0.6667 0.3333 0.9798; neighbours 6 O at 2.00–2.09 Å
P ×18 at 0.6315 0.9613 0.9156; neighbours 4 O at 1.51–1.55 Å
O ×18 at 0.6734 0.5380 0.0227; neighbours 1 P at 1.51 Å, 1 Ni at 2.00 Å, 2 Na at 2.40–3.03 Å
O ×18 at 0.6483 0.1287 0.6421; neighbours 1 P at 1.55 Å, 1 Fe at 1.96 Å, 2 Na at 2.57–2.93 Å
O ×18 at 0.4910 0.3473 0.9168; neighbours 1 P at 1.53 Å, 1 Ni at 2.09 Å, 3 Na at 2.35–2.44 Å
O ×18 at 0.8306 0.3116 0.7502; neighbours 1 P at 1.55 Å, 1 Fe at 2.07 Å, 3 Na at 2.37–2.50 Å
Volume 237.6 Å³ per formula unit, formation energy -49.53 eV per formula unit

VO2
Space group Pnma (No. 62), 12 atoms in the conventional cell
Cell: a = 9.011 Å, b = 2.961 Å, c = 4.680 Å
V ×4 at 0.1334 0.7500 0.9027; neighbours 6 O at 1.76–2.03 Å
O ×4 at 0.0154 0.2500 0.7835; neighbours 3 V at 1.91–1.99 Å
O ×4 at 0.7373 0.2500 0.3800; neighbours 3 V at 1.76–2.03 Å
Volume 31.2 Å³ per formula unit, formation energy -7.23 eV per formula unit

Dy4Bi2S9
Space group Pnma (No. 62), 60 atoms in the conventional cell
Cell: a = 27.914 Å, b = 3.797 Å, c = 12.436 Å
Dy ×4 at 0.6879 0.2500 0.8783; neighbours 8 S at 2.77–2.99 Å
Dy ×4 at 0.8187 0.2500 0.7298; neighbours 8 S at 2.80–3.09 Å
Dy ×4 at 0.0560 0.2500 0.7447; neighbours 8 S at 2.71–3.64 Å
Dy ×4 at 0.8040 0.2500 0.0602; neighbours 7 S at 2.69–2.91 Å
Bi ×4 at 0.5662 0.2500 0.4293; neighbours 6 S at 2.62–3.05 Å
Bi ×4 at 0.9332 0.2500 0.5552; neighbours 7 S at 2.72–2.87 Å
S ×4 at 0.9953 0.2500 0.3788; neighbours 3 Bi at 2.80–2.87 Å, 2 Dy at 2.83 Å
S ×4 at 0.6397 0.2500 0.0930; neighbours 3 Dy at 2.80–2.99 Å, 2 Bi at 2.82 Å
S ×4 at 0.9658 0.2500 0.1073; neighbours 2 Dy at 2.71 Å, 3 Bi at 2.84–3.05 Å
S ×4 at 0.4267 0.2500 0.7149; neighbours 3 Bi at 2.62–2.86 Å, 2 Dy at 3.09–3.64 Å
S ×4 at 0.7697 0.2500 0.5250; neighbours 5 Dy at 2.83–2.89 Å
S ×4 at 0.8842 0.2500 0.3659; neighbours 1 Bi at 2.72 Å, 4 Dy at 2.77–2.88 Å
S ×4 at 0.6640 0.2500 0.3978; neighbours 1 Bi at 2.76 Å, 4 Dy at 2.86–2.91 Å
S ×4 at 0.7573 0.2500 0.2552; neighbours 5 Dy at 2.75–2.88 Å
S ×4 at 0.6459 0.2500 0.6646; neighbours 4 Dy at 2.69–2.90 Å
Volume 329.5 Å³ per formula unit, formation energy -24.90 eV per formula unit

RbCa2Ta3O10
Space group P4/mmm (No. 123), 16 atoms in the conventional cell
Cell: a = 3.894 Å, c = 14.997 Å
Rb ×1 at 0.5000 0.5000 0.5000; neighbours 8 O at 3.13 Å
Ca ×2 at 0.5000 0.5000 0.8502; neighbours 12 O at 2.49–2.97 Å
Ta ×1 at 0.0000 0.0000 0.0000; neighbours 6 O at 1.94 Å
Ta ×2 at 0.0000 0.0000 0.2817; neighbours 6 O at 1.78–2.28 Å
O ×2 at 0.0000 0.0000 0.5998; neighbours 1 Ta at 1.78 Å, 4 Rb at 3.13 Å
O ×4 at 0.5000 0.0000 0.7470; neighbours 2 Ta at 1.99 Å, 2 Ca at 2.49 Å
O ×2 at 0.0000 0.5000 0.0000; neighbours 2 Ta at 1.95 Å, 4 Ca at 2.97 Å
O ×2 at 0.0000 0.0000 0.1294; neighbours 2 Ta at 1.94–2.28 Å, 4 Ca at 2.77 Å
Volume 227.4 Å³ per formula unit, formation energy -50.55 eV per formula unit

MgRuO3
Space group Cm (No. 8), 10 atoms in the conventional cell
Cell: a = 5.441 Å, b = 5.676 Å, c = 3.989 Å, β = 95.18 °
Mg ×2 at 0.4611 0.5000 0.2416; neighbours 5 O at 2.07–2.40 Å
Ru ×2 at 0.0026 0.5000 0.4972; neighbours 6 O at 1.81–2.22 Å
O ×4 at 0.7404 0.2656 0.4052; neighbours 2 Ru at 1.96–2.04 Å, 2 Mg at 2.07 Å
O ×2 at 0.0546 0.5000 0.9513; neighbours 2 Ru at 1.81–2.22 Å, 1 Mg at 2.40 Å
Volume 61.3 Å³ per formula unit, formation energy -6.93 eV per formula unit